Relaxed crystal structure (calculated, ±5 kJ/mol per atom)

### Rh3Si2
Space group P-3m1 (No. 164), 5 atoms in the conventional cell
Cell: a = 3.950 Å, c = 5.041 Å
Si ×2 at 0.3333 0.6667 0.6996; neighbours 8 Rh at 2.37–2.65 Å
Rh ×2 at 0.3333 0.6667 0.1733; neighbours 5 Si at 2.37–2.65 Å, 6 Rh at 2.81–2.87 Å
Rh ×1 at 0.0000 0.0000 0.5000; neighbours 6 Si at 2.49 Å, 6 Rh at 2.81 Å
Volume 68.1 Å³ per formula unit, formation energy -374 kJ/mol